## Crystal structures (computed, ±0.03 eV/atom)

K4V2O9
Space group Cmcm (No. 63), 60 atoms in the conventional cell
Cell: a = 10.954 Å, b = 12.169 Å, c = 7.925 Å
K ×4 at 0.0000 0.0362 0.2500
K ×4 at 0.0000 0.5123 0.2500
K ×8 at 0.2250 0.8096 0.2500
V ×8 at 0.0000 0.2736 0.4785
O ×16 at 0.8744 0.3439 0.5377
O ×8 at 0.0000 0.1452 0.5573
O ×4 at 0.0000 0.2649 0.2500
O ×8 at 0.7440 0.0685 0.2500
Volume 264.1 Å³ per formula unit, formation energy -1.722 eV/atom

KV3O8
Space group P2_1/m (No. 11), 24 atoms in the conventional cell
Cell: a = 4.947 Å, b = 8.326 Å, c = 7.566 Å, β = 96.56 °
K ×2 at 0.0445 0.2500 0.4346
V ×4 at 0.4402 0.5534 0.1934
V ×2 at 0.9194 0.7500 0.0791
O ×4 at 0.6888 0.5851 0.0068
O ×2 at 0.8749 0.2500 0.0698
O ×4 at 0.1165 0.5979 0.2460
O ×4 at 0.5692 0.4278 0.3390
O ×2 at 0.5973 0.7500 0.2676
Volume 154.8 Å³ per formula unit, formation energy -2.402 eV/atom

KV6O11
Space group Cmcm (No. 63), 72 atoms in the conventional cell
Cell: a = 5.708 Å, b = 10.022 Å, c = 13.111 Å
K ×4 at 0.5000 0.3325 0.2500
V ×8 at 0.7500 0.2500 0.0000
V ×8 at 0.0000 0.4998 0.3534
V ×4 at 0.5000 0.5000 0.5000
V ×4 at 0.5000 0.3319 0.7500
O ×8 at 0.0000 0.1662 0.4107
O ×4 at 0.0000 0.3399 0.2500
O ×8 at 0.2277 0.4269 0.7500
O ×8 at 0.0000 0.3267 0.9225
O ×16 at 0.2561 0.4140 0.4222
Volume 187.5 Å³ per formula unit, formation energy -2.520 eV/atom

K3VO5
Space group Pbca (No. 61), 72 atoms in the conventional cell
Cell: a = 9.817 Å, b = 12.388 Å, c = 9.849 Å
K ×8 at 0.1768 0.1312 0.2227
K ×8 at 0.1274 0.0931 0.8645
K ×8 at 0.9543 0.1534 0.5356
V ×8 at 0.2998 0.1259 0.5491
O ×8 at 0.1925 0.0163 0.5434
O ×8 at 0.2003 0.2346 0.5064
O ×8 at 0.3714 0.0867 0.7240
O ×8 at 0.4195 0.1102 0.4294
O ×8 at 0.8967 0.2956 0.3033
Volume 149.7 Å³ per formula unit, formation energy -2.014 eV/atom

* * *

## Crystal structures (±6 kJ/mol per atom)

KV4O10
Space group Cmcm (No. 63), 60 atoms in the conventional cell
Cell: a = 3.671 Å, b = 11.572 Å, c = 19.559 Å
K ×4 at 0.0000 0.3951 0.2500
V ×8 at 0.0000 0.2336 0.0752
V ×8 at 0.0000 0.0642 0.5736
O ×8 at 0.0000 0.0800 0.0454
O ×8 at 0.0000 0.2188 0.3437
O ×8 at 0.0000 0.4005 0.0605
O ×8 at 0.0000 0.0530 0.6558
O ×8 at 0.0000 0.2400 0.5538
Volume 207.7 Å³ per formula unit, formation energy -3484 kJ/mol

Sr2Cu2PrGaO7
Space group Ima2 (No. 46), 52 atoms in the conventional cell
Cell: a = 22.816 Å, b = 5.532 Å, c = 5.419 Å
Sr ×8 at 0.1520 0.9824 0.4984
Pr ×4 at 0.5000 0.5000 0.0025
Ga ×4 at 0.2500 0.0712 0.9618
Cu ×8 at 0.0763 0.0011 0.0026
O ×4 at 0.2500 0.3761 0.1167
O ×8 at 0.0685 0.2497 0.2533
O ×8 at 0.0654 0.7516 0.7514
O ×8 at 0.1770 0.5477 0.5271
Volume 171.0 Å³ per formula unit, formation energy -3050 kJ/mol

SnBr2
Space group P6_3/m (No. 176), 18 atoms in the conventional cell
Cell: a = 12.175 Å, c = 4.322 Å
Sn ×6 at 0.3049 0.4142 0.2500
Br ×6 at 0.2332 0.2415 0.7500
Br ×6 at 0.5171 0.3810 0.2500
Volume 92.5 Å³ per formula unit, formation energy -241 kJ/mol

CaIn2S4
Space group Imma (No. 74), 28 atoms in the conventional cell
Cell: a = 7.669 Å, b = 7.894 Å, c = 10.895 Å
Ca ×4 at 0.7500 0.2500 0.2500
In ×4 at 0.5000 0.7500 0.1381
In ×4 at 0.0000 0.5000 0.0000
S ×8 at 0.7663 0.7500 0.0034
S ×8 at 0.0000 0.9942 0.7635
Volume 164.9 Å³ per formula unit, formation energy -800 kJ/mol

Rb3K
Space group Pm-3m (No. 221), 4 atoms in the conventional cell
Cell: a = 6.877 Å
K ×1 at 0.5000 0.5000 0.5000
Rb ×3 at 0.5000 0.0000 0.0000
Volume 325.3 Å³ per formula unit, formation energy 1 kJ/mol
Same arrangement of atoms: Cu3Al, YbDy3, FePt3, Mg3Mo

Ho3Pu
Space group Pm-3m (No. 221), 4 atoms in the conventional cell
Cell: a = 4.892 Å
Ho ×3 at 0.0000 0.5000 0.5000
Pu ×1 at 0.0000 0.0000 0.0000
Volume 117.1 Å³ per formula unit, formation energy 11 kJ/mol
Same arrangement of atoms: Sr3Pb, Ni3Zn, Sr3Ag, Y3Bi

* * *

## KVPO5 polymorphs (±7 meV/atom)

1) P2_12_12_1, 115.0 Å³ per formula unit, energy above the lowest 15 meV/atom; a = 7.254 Å, b = 7.578 Å, c = 8.369 Å
   K: 9 O at 2.65–3.25 Å
   V: 5 O at 1.60–2.02 Å
   P: 4 O at 1.52–1.55 Å
   O: 0 to 1 P at 1.52–1.55 Å, 1 V at 1.60–2.02 Å, 1 to 2 K at 2.65–3.25 Å
2) Pna2_1, 105.6 Å³ per formula unit, energy above the lowest 0 meV/atom; a = 12.712 Å, b = 6.340 Å, c = 10.488 Å
   K: 9 O at 2.66–3.49 Å
   V: 6 O at 1.65–2.17 Å
   P: 4 O at 1.53–1.55 Å
   O: 1 to 2 V at 1.65–2.17 Å, 1 to 2 K at 2.66–3.49 Å, 0 to 1 P at 1.53–1.55 Å

* * *

## KV4O10 polymorphs (±10 kJ/mol)

A) Cm, 199.2 Å³ per formula unit, energy above the lowest 7.6 kJ/mol
   K: 7 O at 2.70–2.78 Å
   V: 6 O at 1.59–2.53 Å
   O: 1 to 4 V at 1.59–2.53 Å, 0 to 2 K at 2.70–2.78 Å
B) Cmcm, 194.8 Å³ per formula unit, energy above the lowest 0.0 kJ/mol
   K: 8 O at 2.82 Å
   V: 6 O at 1.60–2.55 Å
   O: 1 to 4 V at 1.60–2.55 Å, 0 to 2 K at 2.82 Å
C) Cmcm, 207.7 Å³ per formula unit, energy above the lowest 23.3 kJ/mol
   K: 6 O at 2.67–2.74 Å
   V: 6 O at 1.60–2.52 Å
   O: 1 to 4 V at 1.60–2.52 Å, 0 to 2 K at 2.67–2.74 Å

* * *

## Bond lengths by coordination number

Kr–F: neighbours 2; average length, median 1.89 Å; average length, middle 80% 1.88–1.93 Å; crystals 7; example Kr3As2F16.

* * *

## KrF2 polymorphs (±7 meV/atom)

a) P4_2/mnm, 58.3 Å³ per formula unit, relative energy 5 meV/atom; a = 4.529 Å, c = 5.684 Å
   Kr (0.000, 0.000, 0.000): 2 F at 1.88 Å
   F (0.206, 0.794, 0.500): 1 Kr at 1.88 Å

b) I4/mmm, 54.0 Å³ per formula unit, relative energy 0 meV/atom; a = 4.097 Å, c = 6.431 Å
   Kr (0.000, 0.000, 0.000): 2 F at 1.89 Å
   F (0.500, 0.500, 0.207): 1 Kr at 1.89 Å

* * *

## A2LaX5 (Pnma), formation energy in kJ/mol (±3 kJ/mol per atom)

| A \ X | Cl | Br | I |
| --- | --- | --- | --- |
| K | -1971 | -1679 | -1343 |
| Rb | -1982 | -1695 | -1365 |
| Cs | -2000 | -1717 |  |

* * *

## LaL (Cmcm), L = Ni, Pd and Pt (±5 kJ/mol per atom)

compound,a (Å),b (Å),c (Å),shortest distance from L (Å),formation energy from the elements (kJ/mol)
LaNi,3.873,10.741,4.420,2.71,-54
LaPd,3.949,11.022,4.611,2.98,-154
LaPt,3.967,11.087,4.510,2.98,-206